# Crystal structure (calculated, machine-learned potential, ±1.2 kcal/mol per atom)

MgSm4Pd
Space group F-43m (No. 216), 96 atoms in the conventional cell
Cell: a = 13.945 Å
Sm ×16 at 0.6002 0.6002 0.6002; neighbours 3 Pd at 2.89 Å, 3 Mg at 3.48 Å, 9 Sm at 3.60–3.95 Å
Sm ×24 at 0.9399 0.2500 0.7500; neighbours 2 Pd at 2.90 Å, 2 Mg at 3.58 Å, 10 Sm at 3.70–3.74 Å
Sm ×24 at 0.8156 0.5000 0.5000; neighbours 2 Mg at 3.37 Å, 2 Pd at 3.59 Å, 10 Sm at 3.60–3.70 Å
Mg ×16 at 0.8293 0.3293 0.3293; neighbours 3 Mg at 3.13 Å, 9 Sm at 3.37–3.58 Å
Pd ×16 at 0.8934 0.8934 0.3934; neighbours 9 Sm at 2.89–3.59 Å
Volume 169.5 Å³ per formula unit, formation energy -46 kcal/mol
Same arrangement of atoms: Gd4IrIn, Ce4PdCd, Sm4PtCd, MgLa4Ru